## Relaxed crystal structures (calculated, ±0.05 eV/atom)

### KLiAs
Space group P2_1/c (No. 14), 12 atoms in the conventional cell
Cell: a = 6.718 Å, b = 4.789 Å, c = 9.259 Å, β = 95.73 °
K ×4 at 0.8656 0.7591 0.3759; neighbours 4 Li at 3.05–3.89 Å, 5 As at 3.18–3.94 Å, 8 K at 3.61–4.79 Å
Li ×4 at 0.5041 0.6321 0.1475; neighbours 4 As at 2.57–2.73 Å, 3 Li at 3.01–3.06 Å, 4 K at 3.05–3.89 Å
As ×4 at 0.6389 0.3768 0.5871; neighbours 4 Li at 2.57–2.73 Å, 1 As at 2.62 Å, 5 K at 3.18–3.94 Å
Volume 74.1 Å³ per formula unit, formation energy -0.577 eV/atom

### MnSb2O4
Space group P4_2/mbc (No. 135), 28 atoms in the conventional cell
Cell: a = 8.664 Å, c = 5.975 Å
Mn ×4 at 0.0000 0.5000 0.2500; neighbours 6 O at 2.14–2.20 Å
Sb ×8 at 0.1673 0.1793 0.0000; neighbours 3 O at 1.93–2.00 Å
O ×8 at 0.5989 0.1467 0.5000; neighbours 1 Sb at 1.93 Å, 2 Mn at 2.14 Å
O ×8 at 0.8205 0.3205 0.2500; neighbours 2 Sb at 2.00 Å, 1 Mn at 2.20 Å
Volume 112.1 Å³ per formula unit, formation energy -1.679 eV/atom
Same arrangement of atoms: FeAs2O4, FeSb2O4, MnAs2O4, MgSb2O4

## Relaxed crystal structures (±1.2 kcal/mol per atom)

### CePd2Al2
Space group P4/nmm (No. 129), 10 atoms in the conventional cell, origin choice 2
Cell: a = 4.367 Å, c = 9.970 Å
Ce ×2 at 0.7500 0.7500 0.2529
Al ×2 at 0.7500 0.7500 0.6227
Al ×2 at 0.7500 0.2500 0.0000
Pd ×2 at 0.7500 0.7500 0.8707
Pd ×2 at 0.7500 0.2500 0.5000
Volume 95.1 Å³ per formula unit, formation energy -104 kcal/mol

### CeRu4Sb12
Space group Im-3 (No. 204), 34 atoms in the conventional cell
Cell: a = 9.240 Å
Ce ×2 at 0.5000 0.5000 0.5000
Sb ×24 at 0.3408 0.0000 0.1572
Ru ×8 at 0.2500 0.7500 0.2500
Volume 394.4 Å³ per formula unit, formation energy -166 kcal/mol

### KMnF4
Space group P2_1/c (No. 14), 24 atoms in the conventional cell
Cell: a = 5.719 Å, b = 7.604 Å, c = 7.660 Å, β = 90.61 °
K ×4 at 0.5126 0.3070 0.2534
Mn ×2 at 0.0000 0.0000 0.5000
Mn ×2 at 0.0000 0.5000 0.5000
F ×4 at 0.7103 0.9224 0.9436
F ×4 at 0.2904 0.4369 0.9342
F ×4 at 0.8790 0.2326 0.9981
F ×4 at 0.0976 0.0210 0.7348
Volume 83.3 Å³ per formula unit, formation energy -406 kcal/mol